## Relaxed crystal structures (calculated, from a machine-learned potential, ±5 kJ/mol per atom)

Mg6AlSi
Space group Amm2 (No. 38), 16 atoms in the conventional cell
Cell: a = 5.044 Å, b = 6.057 Å, c = 10.582 Å
Mg ×4 at 0.5000 0.2563 0.0889; neighbours 8 Mg at 2.95–3.15 Å, 2 Al at 3.02–3.08 Å, 2 Si at 3.02 Å
Mg ×2 at 0.5000 0.0000 0.3341; neighbours 10 Mg at 3.02–3.09 Å, 2 Al at 3.03 Å
Mg ×4 at 0.0000 0.7463 0.4114; neighbours 8 Mg at 2.98–3.15 Å, 2 Si at 3.03–3.07 Å, 2 Al at 3.03 Å
Mg ×2 at 0.0000 0.0000 0.1649; neighbours 10 Mg at 3.03–3.09 Å, 2 Si at 3.03 Å
Al ×2 at 0.5000 0.5000 0.3381; neighbours 10 Mg at 3.02–3.08 Å
Si ×2 at 0.0000 0.5000 0.1622; neighbours 10 Mg at 3.02–3.07 Å
Volume 161.7 Å³ per formula unit, formation energy 49 kJ/mol

MgAlSi
Space group Pnma (No. 62), 12 atoms in the conventional cell
Cell: a = 6.565 Å, b = 4.016 Å, c = 7.997 Å
Mg ×4 at 0.9647 0.7500 0.3273; neighbours 5 Si at 2.77–2.93 Å, 6 Al at 3.04–3.25 Å, 4 Mg at 3.45–3.51 Å
Al ×4 at 0.8585 0.7500 0.9310; neighbours 4 Si at 2.53–2.60 Å, 2 Al at 2.95 Å, 6 Mg at 3.04–3.25 Å
Si ×4 at 0.7395 0.7500 0.6204; neighbours 4 Al at 2.53–2.60 Å, 5 Mg at 2.77–2.93 Å
Volume 52.7 Å³ per formula unit, formation energy -14 kJ/mol

Mg17Al11Si
Space group Cm (No. 8), 58 atoms in the conventional cell
Cell: a = 10.455 Å, b = 14.816 Å, c = 9.027 Å, β = 125.16 °
Mg ×2 at 0.8946 0.5000 0.7154; neighbours 1 Si at 2.83 Å, 4 Al at 2.98–3.17 Å, 8 Mg at 3.07–3.52 Å
Mg ×2 at 0.6846 0.0000 0.2879; neighbours 5 Al at 2.88–3.15 Å, 8 Mg at 3.03–3.50 Å
Mg ×2 at 0.9996 0.0000 0.9992; neighbours 4 Mg at 3.10–3.13 Å, 11 Al at 3.16–3.19 Å
Mg ×2 at 0.4988 0.5000 0.3422; neighbours 7 Mg at 3.03–3.52 Å, 6 Al at 3.07–3.08 Å
Mg ×2 at 0.6562 0.0000 0.6560; neighbours 7 Mg at 3.03–3.52 Å, 6 Al at 3.07–3.09 Å
Mg ×4 at 0.4611 0.8560 0.0020; neighbours 4 Al at 2.86–3.11 Å, 8 Mg at 3.03–3.51 Å
Mg ×4 at 0.1583 0.8431 0.6041; neighbours 4 Al at 2.88–3.17 Å, 1 Si at 2.92 Å, 8 Mg at 3.04–3.49 Å
Mg ×4 at 0.5542 0.8425 0.3965; neighbours 5 Al at 2.87–3.20 Å, 8 Mg at 3.03–3.51 Å
Mg ×4 at 0.1731 0.8274 0.9997; neighbours 7 Mg at 3.03–3.51 Å, 5 Al at 3.06–3.08 Å, 1 Si at 3.08 Å
Mg ×4 at 0.8026 0.8014 0.3179; neighbours 5 Al at 2.87–3.17 Å, 8 Mg at 3.04–3.52 Å
Mg ×4 at 0.4849 0.8017 0.6841; neighbours 5 Al at 2.88–3.17 Å, 8 Mg at 3.03–3.52 Å
Al ×2 at 0.8631 0.5000 0.1699; neighbours 1 Si at 2.62 Å, 2 Al at 2.78 Å, 8 Mg at 2.88–3.17 Å
Al ×4 at 0.7232 0.9093 0.9996; neighbours 3 Al at 2.69–2.76 Å, 8 Mg at 2.86–3.19 Å
Al ×4 at 0.9109 0.9079 0.6358; neighbours 2 Al at 2.69–2.73 Å, 1 Si at 2.69 Å, 8 Mg at 2.87–3.20 Å
Al ×4 at 0.2744 0.9078 0.3655; neighbours 3 Al at 2.69–2.78 Å, 8 Mg at 2.88–3.18 Å
Al ×4 at 0.8173 0.8161 0.8147; neighbours 3 Al at 2.69–2.75 Å, 8 Mg at 2.88–3.19 Å
Al ×4 at 0.0029 0.8166 0.1869; neighbours 3 Al at 2.69–2.76 Å, 8 Mg at 2.87–3.19 Å
Si ×2 at 0.6828 0.5000 0.8154; neighbours 3 Al at 2.62–2.69 Å, 5 Mg at 2.83–3.08 Å
Volume 571.6 Å³ per formula unit, formation energy -63 kJ/mol

MgSm2Al
Space group Fm-3m (No. 225), 16 atoms in the conventional cell
Cell: a = 7.421 Å
Sm ×8 at 0.2500 0.2500 0.2500; neighbours 4 Al at 3.21 Å, 4 Mg at 3.21 Å, 6 Sm at 3.71 Å
Mg ×4 at 0.5000 0.0000 0.5000; neighbours 8 Sm at 3.21 Å
Al ×4 at 0.5000 0.5000 0.5000; neighbours 8 Sm at 3.21 Å
Volume 102.2 Å³ per formula unit, formation energy -117 kJ/mol

---

## Relaxed crystal structures (±1.2 kcal/mol per atom)

Mg16SmAl12
Space group R3m (No. 160), 87 atoms in the conventional cell
Cell: a = 15.076 Å, c = 8.874 Å
Sm ×3; neighbours 7 Mg at 3.10–3.55 Å, 9 Al at 3.22–3.24 Å
Mg ×9; neighbours 5 Mg at 3.05–3.41 Å, 6 Al at 3.05–3.11 Å
Mg ×3; neighbours 3 Mg at 3.15 Å, 12 Al at 3.15–3.22 Å, 1 Sm at 3.34 Å
Mg ×9; neighbours 5 Al at 2.80–3.15 Å, 1 Sm at 3.10 Å, 7 Mg at 3.11–3.41 Å
Mg ×9; neighbours 5 Al at 2.85–3.19 Å, 7 Mg at 3.05–3.26 Å, 1 Sm at 3.55 Å
Mg ×18; neighbours 4 Al at 2.92–3.18 Å, 7 Mg at 3.05–3.16 Å
Al ×9; neighbours 3 Al at 2.66–2.76 Å, 6 Mg at 2.85–3.15 Å, 1 Sm at 3.24 Å
Al ×9; neighbours 3 Al at 2.66–2.76 Å, 8 Mg at 2.80–3.22 Å
Al ×18; neighbours 3 Al at 2.70–2.80 Å, 7 Mg at 2.92–3.21 Å, 1 Sm at 3.22 Å
Volume 582.3 Å³ per formula unit, formation energy -53 kcal/mol

Mg16SmAl12
Space group I-43m (No. 217), 58 atoms in the conventional cell
Cell: a = 10.513 Å
Sm ×2; neighbours 12 Al at 3.22 Å, 4 Mg at 3.27 Å
Mg ×8; neighbours 6 Mg at 3.02–3.50 Å, 6 Al at 3.17 Å, 1 Sm at 3.27 Å
Mg ×24; neighbours 5 Al at 2.84–3.17 Å, 8 Mg at 3.02–3.50 Å
Al ×24; neighbours 3 Al at 2.70–2.78 Å, 7 Mg at 2.84–3.17 Å, 1 Sm at 3.22 Å
Volume 580.9 Å³ per formula unit, formation energy -58 kcal/mol

Mg6AlSn
Space group Amm2 (No. 38), 16 atoms in the conventional cell
Cell: a = 5.060 Å, b = 6.412 Å, c = 10.700 Å
Mg ×4; neighbours 2 Al at 3.10–3.14 Å, 2 Sn at 3.12 Å, 8 Mg at 3.12–3.21 Å
Mg ×4; neighbours 8 Mg at 3.07–3.30 Å, 2 Al at 3.09 Å, 2 Sn at 3.14 Å
Mg ×2; neighbours 10 Mg at 3.07–3.21 Å, 2 Al at 3.09 Å
Mg ×2; neighbours 10 Mg at 3.10–3.21 Å, 2 Sn at 3.11 Å
Al ×2; neighbours 10 Mg at 3.09–3.14 Å, 2 Sn at 3.21 Å
Sn ×2; neighbours 10 Mg at 3.11–3.14 Å, 2 Al at 3.21 Å
Volume 173.6 Å³ per formula unit, formation energy -5 kcal/mol